# Relaxed crystal structures (calculated, machine-learned potential, ±0.05 eV per atom)

### La2CrTi2O9
Space group P2_1 (No. 4), 56 atoms in the conventional cell
Cell: a = 5.391 Å, b = 5.391 Å, c = 23.424 Å, β = 90.03 °
La ×2 at 0.7572 0.4964 0.3350
La ×2 at 0.2513 0.0091 0.1652
La ×2 at 0.2482 0.9876 0.4978
La ×2 at 0.2468 0.0078 0.8351
Ti ×2 at 0.7505 0.0048 0.9230
Ti ×2 at 0.7505 0.0063 0.0759
Ti ×2 at 0.7495 0.9924 0.4129
Ti ×2 at 0.7363 0.0180 0.7465
Cr ×2 at 0.7656 0.0116 0.2539
Cr ×2 at 0.7496 0.9937 0.5849
O ×2 at 0.7351 0.0037 0.9997
O ×2 at 0.7177 0.9859 0.3353
O ×2 at 0.7220 0.0008 0.6608
O ×2 at 0.0046 0.7567 0.9082
O ×2 at 0.0043 0.7590 0.0935
O ×2 at 0.9572 0.7030 0.2555
O ×2 at 0.0053 0.7465 0.4175
O ×2 at 0.0266 0.7669 0.5851
O ×2 at 0.9740 0.7103 0.7406
O ×2 at 0.2276 0.4865 0.1739
O ×2 at 0.2316 0.5065 0.8244
O ×2 at 0.2154 0.4959 0.4987
O ×2 at 0.5017 0.7527 0.0980
O ×2 at 0.4509 0.7990 0.7487
O ×2 at 0.5176 0.7256 0.4269
O ×2 at 0.5110 0.7420 0.5720
O ×2 at 0.4723 0.7830 0.2464
O ×2 at 0.5023 0.7511 0.9037
Volume 170.2 Å³ per formula unit, formation energy -45.44 eV per formula unit

### XeSbTe7SClO9F36
Space group P-1 (No. 2), 112 atoms in the conventional cell
Cell: a = 9.685 Å, b = 9.912 Å, c = 18.367 Å, α = 89.22 °, β = 82.44 °, γ = 87.76 °
Sb ×1 at 0.5000 0.5000 0.0000
Sb ×1 at 0.0000 0.5000 0.5000
Te ×2 at 0.0997 0.1151 0.8016
Te ×2 at 0.5506 0.3212 0.8315
Te ×2 at 0.8157 0.3326 0.0294
Te ×2 at 0.7059 0.3020 0.5503
Te ×2 at 0.2083 0.2033 0.5170
Te ×2 at 0.0209 0.6031 0.6822
Te ×2 at 0.6563 0.7905 0.9199
S ×2 at 0.5030 0.1176 0.2977
Xe ×2 at 0.1628 0.9675 0.2923
Cl ×2 at 0.5502 0.3057 0.3062
O ×2 at 0.6249 0.6512 0.9869
O ×2 at 0.9329 0.6687 0.4580
O ×2 at 0.9411 0.5652 0.5993
O ×2 at 0.6352 0.4017 0.0519
O ×2 at 0.4112 0.5704 0.0943
O ×2 at 0.4372 0.9375 0.7695
O ×2 at 0.8148 0.4285 0.4989
O ×2 at 0.0210 0.8415 0.2724
O ×2 at 0.3576 0.1075 0.3230
F ×2 at 0.9395 0.4603 0.7320
F ×2 at 0.1801 0.4995 0.6562
F ×2 at 0.5821 0.7071 0.8459
F ×2 at 0.5882 0.4560 0.7635
F ×2 at 0.2639 0.1137 0.0139
F ×2 at 0.6910 0.6901 0.5509
F ×2 at 0.7350 0.2645 0.8155
F ×2 at 0.7867 0.3175 0.6349
F ×2 at 0.2387 0.1843 0.7373
F ×2 at 0.5723 0.4294 0.5839
F ×2 at 0.0919 0.6479 0.7654
F ×2 at 0.1690 0.8377 0.4776
F ×2 at 0.6561 0.9293 0.5040
F ×2 at 0.5969 0.1742 0.5995
F ×2 at 0.6930 0.7393 0.4120
F ×2 at 0.5112 0.1744 0.8907
F ×2 at 0.8671 0.7114 0.7137
F ×2 at 0.1065 0.7514 0.6385
F ×2 at 0.8799 0.8659 0.5562
F ×2 at 0.5786 0.0552 0.3588
F ×2 at 0.8794 0.4539 0.0897
F ×2 at 0.9557 0.0436 0.8621
F ×2 at 0.8830 0.9145 0.4172
F ×2 at 0.2358 0.7946 0.0323
F ×2 at 0.1368 0.9479 0.7606
F ×2 at 0.5123 0.1240 0.0516
F ×2 at 0.2179 0.0795 0.8682
F ×2 at 0.5274 0.2136 0.7536
F ×2 at 0.6168 0.2748 0.4704
F ×2 at 0.8271 0.7183 0.8824
F ×2 at 0.2142 0.7856 0.8932
F ×2 at 0.6353 0.6316 0.1609
F ×2 at 0.9439 0.7183 0.1604
F ×2 at 0.8576 0.4465 0.9512
F ×2 at 0.6925 0.9312 0.8544
F ×2 at 0.9930 0.2596 0.0101
Volume 873.2 Å³ per formula unit, formation energy -100.37 eV per formula unit

### MgTi2O4
Space group Imm2 (No. 44), 28 atoms in the conventional cell
Cell: a = 5.855 Å, b = 6.029 Å, c = 8.320 Å
Mg ×4 at 0.2512 0.5000 0.7507
Ti ×4 at 0.5000 0.2502 0.5003
Ti ×4 at 0.7435 0.5000 0.2500
O ×4 at 0.7765 0.0000 0.9952
O ×4 at 0.5000 0.2441 0.2576
O ×4 at 0.0000 0.2487 0.2414
O ×4 at 0.7759 0.5000 0.0048
Volume 73.4 Å³ per formula unit, formation energy -21.11 eV per formula unit

### BeFeCo2
Space group Imm2 (No. 44), 8 atoms in the conventional cell
Cell: a = 2.772 Å, b = 3.830 Å, c = 7.710 Å
Be ×2 at 0.5000 0.0000 0.4957
Fe ×2 at 0.5000 0.5000 0.2473
Co ×2 at 0.0000 0.0000 0.2558
Co ×2 at 0.0000 0.5000 0.5013
Volume 40.9 Å³ per formula unit, formation energy -0.33 eV per formula unit

* * *

# Relaxed crystal structures (±0.05 eV/atom)

### NbTc2Re
Space group P4/mmm (No. 123), 4 atoms in the conventional cell
Cell: a = 4.416 Å, c = 3.104 Å
Nb ×1; neighbours 8 Tc at 2.70 Å, 2 Nb at 3.10 Å, 4 Re at 3.12 Å
Re ×1; neighbours 8 Tc at 2.70 Å, 2 Re at 3.10 Å, 4 Nb at 3.12 Å
Tc ×2; neighbours 4 Re at 2.70 Å, 4 Nb at 2.70 Å, 6 Tc at 3.10–3.12 Å
Volume 60.5 Å³ per formula unit, formation energy -0.069 eV/atom
Same arrangement of atoms: Mg2IrCd, ScFeRh2, CaRh2In, TiMoW2

### La4B4Cl5
Space group C2/m (No. 12), 26 atoms in the conventional cell
Cell: a = 16.432 Å, b = 4.252 Å, c = 9.229 Å, β = 120.22 °
La ×4; neighbours 4 B at 2.64–2.79 Å, 5 Cl at 2.94–3.02 Å
La ×4; neighbours 4 B at 2.65–2.69 Å, 6 Cl at 3.04–3.49 Å
B ×4; neighbours 3 B at 1.66–1.98 Å, 4 La at 2.64 Å
B ×4; neighbours 3 B at 1.58–1.66 Å, 4 La at 2.69–2.79 Å
Cl ×4; neighbours 5 La at 2.97–3.49 Å
Cl ×2; neighbours 4 La at 3.19 Å
Cl ×4; neighbours 4 La at 2.94–3.04 Å
Volume 278.6 Å³ per formula unit, formation energy -1.692 eV/atom